# Crystal structure (computed, ±0.05 eV per atom)

### Mg2Sn
Space group R32 (No. 155), 18 atoms in the conventional cell
Cell: a = 5.631 Å, c = 15.128 Å
Mg ×9 at 0.3333 0.3280 0.6667; neighbours 4 Sn at 3.10–3.19 Å, 8 Mg at 3.13–3.30 Å
Mg ×3 at 0.0000 0.0000 0.5000; neighbours 6 Mg at 3.13 Å, 6 Sn at 3.25 Å
Sn ×6 at 0.6667 0.3333 0.4952; neighbours 9 Mg at 3.10–3.25 Å, 3 Sn at 3.25 Å
Volume 69.2 Å³ per formula unit, formation energy -0.21 eV per formula unit

* * *

# Crystal structures (±5 kJ/mol per atom)

MgSn3
Space group Pm-3m (No. 221), 4 atoms in the conventional cell
Cell: a = 4.633 Å
Mg ×1; neighbours 12 Sn at 3.28 Å
Sn ×3; neighbours 8 Sn at 3.28 Å, 4 Mg at 3.28 Å
Volume 99.5 Å³ per formula unit, formation energy -6 kJ/mol
Same arrangement of atoms: CuTl3, MoPt3, Mo3Zn, KEu3

MgSn3
Space group P-6m2 (No. 187), 4 atoms in the conventional cell
Cell: a = 3.339 Å, c = 10.348 Å
Mg ×1; neighbours 6 Sn at 3.11 Å, 6 Mg at 3.34 Å
Sn ×1; neighbours 12 Sn at 3.34 Å
Sn ×2; neighbours 3 Mg at 3.11 Å, 9 Sn at 3.34 Å
Volume 99.9 Å³ per formula unit, formation energy 5 kJ/mol
Same arrangement of atoms: Co3Ni, Cu3Zn, MnZn3, MoCo3

MgSn
Space group Cm (No. 8), 12 atoms in the conventional cell
Cell: a = 11.960 Å, b = 3.344 Å, c = 7.625 Å, β = 109.60 °
Mg ×2; neighbours 5 Sn at 3.00–3.14 Å, 7 Mg at 3.16–3.34 Å
Mg ×2; neighbours 6 Sn at 3.06–3.36 Å, 6 Mg at 3.29–3.34 Å
Mg ×2; neighbours 5 Sn at 3.06–3.13 Å, 7 Mg at 3.16–3.34 Å
Sn ×2; neighbours 5 Mg at 3.13–3.36 Å, 7 Sn at 3.16–3.34 Å
Sn ×2; neighbours 5 Mg at 3.06–3.10 Å, 5 Sn at 3.16–3.34 Å
Sn ×2; neighbours 6 Mg at 3.00–3.25 Å, 4 Sn at 3.27–3.34 Å
Volume 47.9 Å³ per formula unit, formation energy -9 kJ/mol

MgSn2
Space group Amm2 (No. 38), 12 atoms in the conventional cell
Cell: a = 5.109 Å, b = 3.346 Å, c = 17.286 Å
Mg ×2; neighbours 8 Sn at 3.18–3.36 Å, 4 Mg at 3.34 Å
Mg ×2; neighbours 8 Sn at 3.15–3.29 Å, 4 Mg at 3.34 Å
Sn ×2; neighbours 2 Mg at 3.19 Å, 8 Sn at 3.22–3.35 Å
Sn ×2; neighbours 4 Mg at 3.15 Å, 6 Sn at 3.25–3.35 Å
Sn ×2; neighbours 6 Mg at 3.18–3.25 Å, 6 Sn at 3.25–3.35 Å
Sn ×2; neighbours 8 Sn at 3.22–3.35 Å, 4 Mg at 3.29–3.36 Å
Volume 73.9 Å³ per formula unit, formation energy -3 kJ/mol

MgSn2
Space group P-62m (No. 189), 6 atoms in the conventional cell
Cell: a = 5.739 Å, c = 5.169 Å
Mg ×2; neighbours 9 Sn at 3.19–3.31 Å, 3 Mg at 3.31 Å
Sn ×3; neighbours 4 Mg at 3.19 Å, 8 Sn at 3.25–3.45 Å
Sn ×1; neighbours 6 Sn at 3.26 Å, 6 Mg at 3.31 Å
Volume 73.7 Å³ per formula unit, formation energy -3 kJ/mol
Same arrangement of atoms: MgY2, Li2Mg, MgTi2

MgSn5
Space group R32 (No. 155), 18 atoms in the conventional cell
Cell: a = 5.674 Å, c = 16.308 Å
Mg ×3; neighbours 12 Sn at 3.28–3.30 Å
Sn ×9; neighbours 10 Sn at 3.26–3.33 Å, 2 Mg at 3.30 Å
Sn ×6; neighbours 3 Mg at 3.28 Å, 9 Sn at 3.28–3.33 Å
Volume 151.5 Å³ per formula unit, formation energy 17 kJ/mol
Same arrangement of atoms: MgZn5, MgPd5, MgPb5, MgGa5

Mg149Sn
Space group P-6m2 (No. 187), 150 atoms in the conventional cell
Cell: a = 15.888 Å, c = 15.555 Å
Mg ×6; neighbours 11 Mg at 3.15–3.21 Å, 1 Sn at 3.18 Å
Mg ×3; neighbours 12 Mg at 3.16–3.18 Å
Mg ×3; neighbours 12 Mg at 3.17 Å
Mg ×3; neighbours 12 Mg at 3.17–3.19 Å
Mg ×6; neighbours 12 Mg at 3.16–3.19 Å
Mg ×3; neighbours 12 Mg at 3.17–3.19 Å
Mg ×12; neighbours 12 Mg at 3.17–3.19 Å
Mg ×12; neighbours 12 Mg at 3.17 Å
Mg ×2; neighbours 12 Mg at 3.17 Å
Mg ×6; neighbours 12 Mg at 3.17 Å
Mg ×6; neighbours 12 Mg at 3.17–3.19 Å
Mg ×6; neighbours 12 Mg at 3.17–3.18 Å
Mg ×6; neighbours 11 Mg at 3.17–3.18 Å, 1 Sn at 3.18 Å
Mg ×6; neighbours 12 Mg at 3.17 Å
Mg ×12; neighbours 12 Mg at 3.18 Å
Mg ×6; neighbours 12 Mg at 3.18 Å
Mg ×2; neighbours 12 Mg at 3.17 Å
Mg ×6; neighbours 12 Mg at 3.17 Å
Mg ×6; neighbours 12 Mg at 3.17 Å
Mg ×12; neighbours 12 Mg at 3.17 Å
Mg ×3; neighbours 12 Mg at 3.17 Å
Mg ×6; neighbours 12 Mg at 3.18 Å
Mg ×3; neighbours 12 Mg at 3.17 Å
Mg ×6; neighbours 12 Mg at 3.17 Å
Mg ×1; neighbours 12 Mg at 3.18 Å
Mg ×3; neighbours 12 Mg at 3.18 Å
Mg ×3; neighbours 12 Mg at 3.18 Å
Sn ×1; neighbours 12 Mg at 3.18 Å
Volume 3400.2 Å³ per formula unit, formation energy -35 kJ/mol
Same arrangement of atoms: Mg149Hg, Mg149Er, LiMg149, CaMg149

MgSn3
Space group I4/mmm (No. 139), 8 atoms in the conventional cell
Cell: a = 4.554 Å, c = 9.610 Å
Mg ×2; neighbours 12 Sn at 3.22–3.31 Å
Sn ×2; neighbours 4 Mg at 3.22 Å, 8 Sn at 3.31 Å
Sn ×4; neighbours 8 Sn at 3.22–3.31 Å, 4 Mg at 3.31 Å
Volume 99.7 Å³ per formula unit, formation energy -5 kJ/mol
Same arrangement of atoms: MgPb3, LiAg3, Ca3Zn, YbDy3